## Crystal structure (computed, from a machine-learned potential, ±5 kJ/mol per atom)

### CaH16P3N3O12
Space group P2_1/c (No. 14), 140 atoms in the conventional cell
Cell: a = 6.989 Å, b = 19.789 Å, c = 11.260 Å, β = 119.16 °
Ca ×4 at 0.5938 0.8378 0.4133; neighbours 6 O at 2.27–2.39 Å
P ×4 at 0.0306 0.6979 0.8491; neighbours 4 O at 1.51–1.64 Å
P ×4 at 0.6035 0.6826 0.5991; neighbours 4 O at 1.48–1.61 Å
P ×4 at 0.5095 0.5070 0.7573; neighbours 4 O at 1.50–1.57 Å
H ×4 at 0.8620 0.6686 0.2084; neighbours 1 O at 0.98 Å
H ×4 at 0.6986 0.6085 0.1768; neighbours 1 O at 0.97 Å
H ×4 at 0.1526 0.5654 0.3546
H ×4 at 0.4278 0.4261 0.4187; neighbours 1 O at 1.00 Å
H ×4 at 0.1791 0.3932 0.5753; neighbours 1 N at 1.02 Å
H ×4 at 0.9964 0.3328 0.5599; neighbours 1 N at 1.04 Å
H ×4 at 0.9134 0.4079 0.4772; neighbours 1 N at 1.02 Å
H ×4 at 0.0409 0.3526 0.4284; neighbours 1 N at 1.03 Å
H ×4 at 0.3785 0.8567 0.7497; neighbours 1 N at 1.02 Å
H ×4 at 0.2205 0.7999 0.7734; neighbours 1 N at 1.03 Å
H ×4 at 0.1543 0.8245 0.6143; neighbours 1 N at 1.04 Å
H ×4 at 0.3739 0.7759 0.7027; neighbours 1 N at 1.03 Å
H ×4 at 0.1731 0.5748 0.8831; neighbours 1 N at 1.04 Å
H ×4 at 0.9546 0.5218 0.8214; neighbours 1 N at 1.03 Å
H ×4 at 0.2106 0.4954 0.9459; neighbours 1 N at 1.03 Å
H ×4 at 0.1566 0.5107 0.7864; neighbours 1 N at 1.02 Å
N ×4 at 0.9682 0.6287 0.4896; neighbours 4 H at 1.02–1.04 Å
N ×4 at 0.2827 0.6853 0.2109; neighbours 4 H at 1.02 Å
N ×4 at 0.1224 0.5250 0.8612; neighbours 4 H at 1.02 Å
O ×4 at 0.5301 0.6141 0.5197; neighbours 1 H at 1.00 Å, 1 P at 1.57 Å
O ×4 at 0.4995 0.6948 0.6869; neighbours 1 P at 1.50 Å, 1 Ca at 2.39 Å
O ×4 at 0.4571 0.4309 0.7612; neighbours 1 P at 1.55 Å
O ×4 at 0.5768 0.5435 0.8898; neighbours 1 P at 1.51 Å, 1 Ca at 2.36 Å
O ×4 at 0.2386 0.6616 0.8776; neighbours 1 P at 1.51 Å, 1 Ca at 2.31 Å
O ×4 at 0.8609 0.6687 0.6977; neighbours 2 P at 1.61–1.64 Å
O ×4 at 0.9433 0.6761 0.9421; neighbours 1 P at 1.51 Å, 1 Ca at 2.32 Å
O ×4 at 0.5825 0.7347 0.4987; neighbours 1 P at 1.48 Å, 1 Ca at 2.27 Å
O ×4 at 0.0364 0.7740 0.8351; neighbours 1 P at 1.52 Å
O ×4 at 0.6632 0.5196 0.7020; neighbours 1 P at 1.50 Å
O ×4 at 0.7888 0.8686 0.6451; neighbours 2 H at 0.97 Å, 1 Ca at 2.36 Å
O ×4 at 0.2630 0.5219 0.6524; neighbours 1 P at 1.57 Å
Volume 340.0 Å³ per formula unit, formation energy −4480 kJ/mol

## Crystal structures (±0.05 eV per atom)

### K2MgLa2Ti2O8
Space group Imm2 (No. 44), 30 atoms in the conventional cell
Cell: a = 3.873 Å, b = 3.926 Å, c = 29.319 Å
K ×2 at 0.5000 0.5000 0.3745; neighbours 6 O at 2.72–2.95 Å
K ×2 at 0.5000 0.5000 0.5164; neighbours 10 O at 2.76–3.01 Å
La ×2 at 0.5000 0.5000 0.2430; neighbours 9 O at 2.32–2.79 Å
La ×2 at 0.5000 0.5000 0.6459; neighbours 9 O at 2.41–2.81 Å
Mg ×2 at 0.0000 0.0000 0.4526; neighbours 3 O at 1.98–1.99 Å
Ti ×2 at 0.0000 0.0000 0.2998; neighbours 5 O at 1.94–2.10 Å
Ti ×2 at 0.0000 0.0000 0.5814; neighbours 6 O at 1.78–2.42 Å
O ×2 at 0.5000 0.0000 0.2994; neighbours 2 Ti at 1.94 Å, 2 La at 2.57 Å, 2 K at 2.95 Å
O ×2 at 0.0000 0.5000 0.2989; neighbours 2 Ti at 1.96 Å, 2 La at 2.54 Å, 2 K at 2.94 Å
O ×2 at 0.5000 0.0000 0.5943; neighbours 2 Ti at 1.97 Å, 2 La at 2.48 Å, 2 K at 3.01 Å
O ×2 at 0.0000 0.5000 0.5935; neighbours 2 Ti at 2.00 Å, 2 La at 2.47 Å, 2 K at 2.98 Å
O ×2 at 0.0000 0.0000 0.5207; neighbours 1 Ti at 1.78 Å, 1 Mg at 1.99 Å, 4 K at 2.76 Å
O ×2 at 0.5000 0.0000 0.4389; neighbours 2 Mg at 1.98 Å, 4 K at 2.72–3.00 Å
O ×2 at 0.0000 0.0000 0.6638; neighbours 5 La at 2.32–2.81 Å, 1 Ti at 2.42 Å
O ×2 at 0.0000 0.0000 0.2280; neighbours 1 Ti at 2.10 Å, 5 La at 2.41–2.79 Å
Volume 222.9 Å³ per formula unit, formation energy -43.71 eV per formula unit

### K3CrH3C6O12
Space group Cc (No. 9), 100 atoms in the conventional cell
Cell: a = 7.373 Å, b = 18.993 Å, c = 10.617 Å, β = 106.33 °
K ×4 at 0.2712 0.8347 0.8232; neighbours 6 O at 2.62–3.03 Å
K ×4 at 0.2276 0.6651 0.1770; neighbours 6 O at 2.62–3.02 Å
K ×4 at 0.9997 0.6541 0.7497; neighbours 8 O at 2.76–3.30 Å
Cr ×4 at 0.5003 0.6374 0.7499; neighbours 1 H at 1.58 Å, 6 O at 1.95–2.06 Å
H ×4 at 0.5000 0.7207 0.7503; neighbours 1 Cr at 1.58 Å
H ×4 at 0.5417 0.9909 0.9941
H ×4 at 0.9582 0.5090 0.0062
C ×4 at 0.4334 0.5029 0.2944; neighbours 2 O at 1.22–1.27 Å, 1 C at 1.56 Å
C ×4 at 0.0697 0.9971 0.7053; neighbours 2 O at 1.22–1.29 Å, 1 C at 1.56 Å
C ×4 at 0.4732 0.6939 0.5013; neighbours 2 O at 1.23–1.28 Å, 1 C at 1.55 Å
C ×4 at 0.0260 0.8060 0.4987; neighbours 2 O at 1.23–1.28 Å, 1 C at 1.55 Å
C ×4 at 0.2736 0.6692 0.5019; neighbours 2 O at 1.22–1.28 Å, 1 C at 1.55 Å
C ×4 at 0.2259 0.8304 0.4982; neighbours 2 O at 1.22–1.28 Å, 1 C at 1.55 Å
O ×4 at 0.3592 0.8216 0.5961; neighbours 1 C at 1.22 Å, 2 K at 2.62–2.68 Å
O ×4 at 0.1400 0.6778 0.4042; neighbours 1 C at 1.22 Å, 2 K at 2.62–2.68 Å
O ×4 at 0.3783 0.5585 0.3288; neighbours 1 C at 1.22 Å, 1 K at 2.63 Å
O ×4 at 0.1261 0.9418 0.6707; neighbours 1 C at 1.22 Å, 1 K at 2.63 Å
O ×4 at 0.3899 0.5586 0.8242; neighbours 1 C at 1.27 Å, 1 Cr at 1.97 Å, 1 K at 3.30 Å
O ×4 at 0.1119 0.9406 0.1757; neighbours 1 C at 1.29 Å, 1 Cr at 1.96 Å, 1 K at 3.28 Å
O ×4 at 0.9959 0.7784 0.9017; neighbours 1 C at 1.23 Å, 3 K at 2.63–2.87 Å
O ×4 at 0.5030 0.7210 0.0982; neighbours 1 C at 1.23 Å, 3 K at 2.63–2.87 Å
O ×4 at 0.3971 0.6840 0.8907; neighbours 1 C at 1.28 Å, 1 Cr at 2.06 Å, 2 K at 2.95–3.03 Å
O ×4 at 0.1022 0.8153 0.1092; neighbours 1 C at 1.28 Å, 1 Cr at 2.06 Å, 2 K at 2.95–3.02 Å
O ×4 at 0.2629 0.6425 0.6104; neighbours 1 C at 1.28 Å, 1 Cr at 1.95 Å, 1 K at 2.76 Å
O ×4 at 0.2371 0.8570 0.3898; neighbours 1 C at 1.28 Å, 1 Cr at 1.95 Å, 1 K at 2.76 Å
Volume 356.7 Å³ per formula unit, formation energy -33.98 eV per formula unit

### NaSr3
Space group P6_3/mmc (No. 194), 8 atoms in the conventional cell
Cell: a = 8.343 Å, c = 6.796 Å
Na ×2 at 0.6667 0.3333 0.2500; neighbours 12 Sr at 4.16 Å
Sr ×6 at 0.8327 0.6654 0.7500; neighbours 8 Sr at 4.16–4.19 Å, 4 Na at 4.16 Å
Volume 204.9 Å³ per formula unit, formation energy 0.17 eV per formula unit
Same arrangement of atoms: Li3Cr, ReAg3, Rb3Mg, Ba3Ac

### TaTc2Sb
Space group Fm-3m (No. 225), 16 atoms in the conventional cell
Cell: a = 6.343 Å
Ta ×4 at 0.0000 0.0000 0.0000; neighbours 8 Tc at 2.75 Å, 6 Sb at 3.17 Å
Tc ×8 at 0.7500 0.2500 0.2500; neighbours 4 Ta at 2.75 Å, 4 Sb at 2.75 Å, 6 Tc at 3.17 Å
Sb ×4 at 0.5000 0.0000 0.0000; neighbours 8 Tc at 2.75 Å, 6 Ta at 3.17 Å
Volume 63.8 Å³ per formula unit, formation energy -1.24 eV per formula unit
Same arrangement of atoms: ScZrCo2, RuIrGa2, Y2OsCu, RuCoGa2

### MgSi2
Space group P1 (No. 1), 12 atoms in the conventional cell
Cell: a = 5.208 Å, b = 5.607 Å, c = 7.962 Å, α = 78.39 °, β = 76.35 °, γ = 81.39 °
Mg ×1 at 0.1507 0.6298 0.0900; neighbours 7 Si at 2.71–3.14 Å, 1 Mg at 3.22 Å
Mg ×1 at 0.1535 0.6663 0.6805; neighbours 7 Si at 2.69–2.98 Å, 4 Mg at 3.22–3.44 Å
Mg ×1 at 0.6709 0.2802 0.7473; neighbours 9 Si at 2.73–3.13 Å, 3 Mg at 3.27–3.44 Å
Mg ×1 at 0.9652 0.0777 0.3632; neighbours 6 Si at 2.74–2.94 Å, 2 Mg at 3.29–3.41 Å
Si ×1 at 0.1163 0.2207 0.8820; neighbours 2 Si at 2.36–2.40 Å, 4 Mg at 2.69–3.14 Å
Si ×1 at 0.7057 0.7445 0.9563; neighbours 3 Si at 2.40–2.42 Å, 4 Mg at 2.71–3.13 Å
Si ×1 at 0.4157 0.4789 0.3873; neighbours 3 Si at 2.37–2.51 Å, 2 Mg at 2.73–2.93 Å
Si ×1 at 0.6357 0.8102 0.6630; neighbours 3 Si at 2.38–2.41 Å, 5 Mg at 2.71–2.90 Å
Si ×1 at 0.6579 0.3354 0.1205; neighbours 3 Si at 2.39–2.42 Å, 3 Mg at 2.83–3.03 Å
Si ×1 at 0.3879 0.0483 0.0845; neighbours 3 Si at 2.36–2.40 Å, 3 Mg at 2.74–2.89 Å
Si ×1 at 0.2954 0.1242 0.5947; neighbours 3 Si at 2.37–2.40 Å, 3 Mg at 2.69–2.87 Å
Si ×1 at 0.8447 0.5837 0.4304; neighbours 2 Si at 2.41–2.51 Å, 5 Mg at 2.78–2.98 Å
Volume 55.0 Å³ per formula unit, formation energy 0.54 eV per formula unit

### SmCl3
Space group P6_3/mmc (No. 194), 8 atoms in the conventional cell
Cell: a = 8.987 Å, c = 3.718 Å
Sm ×2 at 0.3333 0.6667 0.7500; neighbours 6 Cl at 2.71 Å
Cl ×6 at 0.2067 0.4135 0.2500; neighbours 2 Sm at 2.71 Å
Volume 130.0 Å³ per formula unit

### TcFeSi2
Space group Imm2 (No. 44), 8 atoms in the conventional cell
Cell: a = 2.917 Å, b = 7.116 Å, c = 4.887 Å
Fe ×2 at 0.5000 0.0000 0.3324; neighbours 6 Si at 2.42–2.44 Å, 6 Tc at 2.83–3.56 Å, 2 Fe at 2.92 Å
Si ×4 at 0.0000 0.7531 0.1694; neighbours 3 Fe at 2.42–2.44 Å, 3 Tc at 2.42–2.45 Å
Tc ×2 at 0.0000 0.0000 0.8287; neighbours 6 Si at 2.42–2.45 Å, 6 Fe at 2.83–3.56 Å, 2 Tc at 2.92 Å
Volume 50.7 Å³ per formula unit, formation energy -1.11 eV per formula unit

### KNaMg6O7
Space group Cm (No. 8), 30 atoms in the conventional cell
Cell: a = 8.308 Å, b = 8.183 Å, c = 6.590 Å, β = 92.56 °
K ×2 at 0.4695 0.5000 0.9661; neighbours 5 O at 2.54–3.09 Å
Na ×2 at 0.0724 0.5000 0.0100; neighbours 4 O at 2.19–2.31 Å
Mg ×2 at 0.3915 0.5000 0.4313; neighbours 3 O at 1.82–1.90 Å
Mg ×2 at 0.0695 0.5000 0.5062; neighbours 4 O at 1.89–2.10 Å
Mg ×4 at 0.7945 0.6934 0.7444; neighbours 3 O at 1.87–1.94 Å
Mg ×4 at 0.7551 0.6661 0.2630; neighbours 4 O at 1.94–2.05 Å
O ×2 at 0.5909 0.5000 0.3261; neighbours 3 Mg at 1.82–1.98 Å, 1 K at 2.54 Å
O ×2 at 0.9164 0.5000 0.7202; neighbours 3 Mg at 1.89–1.94 Å, 1 Na at 2.26 Å
O ×2 at 0.9249 0.5000 0.2774; neighbours 3 Mg at 1.89–1.96 Å, 1 Na at 2.19 Å
O ×4 at 0.2310 0.2680 0.9968; neighbours 2 Mg at 1.87–1.94 Å, 1 Na at 2.31 Å, 2 K at 2.76–3.09 Å
O ×4 at 0.2539 0.3254 0.5032; neighbours 4 Mg at 1.90–2.10 Å
Volume 223.8 Å³ per formula unit, formation energy -36.40 eV per formula unit